Relaxed crystal structures (computed, machine-learned potential, ±1.5 kcal/mol per atom)

### CaCoV2O7
Space group P2_1/c (No. 14), 88 atoms in the conventional cell
Cell: a = 6.724 Å, b = 14.439 Å, c = 11.181 Å, β = 99.17 °
Ca ×4 at 0.9181 0.5064 0.7676; neighbours 8 O at 2.35–2.95 Å
Ca ×4 at 0.6763 0.8698 0.5238; neighbours 8 O at 2.35–2.90 Å
V ×4 at 0.1604 0.8713 0.5180; neighbours 4 O at 1.68–1.73 Å
V ×4 at 0.5871 0.0126 0.8139; neighbours 5 O at 1.66–2.02 Å, 1 V at 2.81 Å
V ×4 at 0.4964 0.7031 0.7075; neighbours 5 O at 1.67–2.42 Å, 1 V at 2.81 Å
V ×4 at 0.1274 0.1337 0.0167; neighbours 4 O at 1.69–1.74 Å
Co ×4 at 0.3654 0.6758 0.4262; neighbours 6 O at 1.96–2.18 Å
Co ×4 at 1.0000 0.7535 0.2522; neighbours 6 O at 2.05–2.11 Å
O ×4 at 0.2422 0.9809 0.5369; neighbours 1 V at 1.68 Å, 2 Ca at 2.35–2.61 Å
O ×4 at 0.0128 0.8564 0.6296; neighbours 1 V at 1.73 Å, 1 Co at 2.11 Å, 2 Ca at 2.39–2.46 Å
O ×4 at 0.0017 0.8588 0.3830; neighbours 1 V at 1.71 Å, 1 Co at 2.11 Å, 2 Ca at 2.35–2.90 Å
O ×4 at 0.3152 0.2882 0.5456; neighbours 1 V at 1.69 Å, 1 Co at 2.18 Å, 1 Ca at 2.41 Å
O ×4 at 0.0331 0.3657 0.3656; neighbours 1 V at 1.71 Å, 1 Co at 2.08 Å, 1 Ca at 2.43 Å
O ×4 at 0.9474 0.3451 0.6090; neighbours 1 V at 1.74 Å, 2 Co at 2.09 Å, 1 Ca at 2.95 Å
O ×4 at 0.6050 0.4407 0.6788; neighbours 1 V at 1.67 Å, 1 Co at 2.08 Å, 1 Ca at 2.38 Å
O ×4 at 0.2786 0.4793 0.7910; neighbours 1 V at 1.66 Å, 2 Ca at 2.43–2.59 Å
O ×4 at 0.2328 0.4748 0.5511; neighbours 2 V at 1.74–1.86 Å
O ×4 at 0.5762 0.8950 0.2958; neighbours 2 V at 1.76–2.02 Å, 2 Ca at 2.56–2.76 Å
O ×4 at 0.3106 0.7506 0.2753; neighbours 1 V at 1.70 Å, 2 Co at 1.99–2.06 Å
O ×4 at 0.3637 0.7037 0.0337; neighbours 2 V at 1.73–2.42 Å, 1 Co at 2.11 Å, 1 Ca at 2.37 Å
O ×4 at 0.6967 0.7290 0.2046; neighbours 1 V at 1.67 Å, 1 Co at 2.05 Å, 1 Ca at 2.46 Å
O ×4 at 0.4072 0.8775 0.0898; neighbours 2 V at 1.79–1.91 Å, 1 Co at 1.96 Å
Volume 134.0 Å³ per formula unit, formation energy -625 kcal/mol

---

### Li3CuSiCO7
Space group P2_1/m (No. 11), 26 atoms in the conventional cell
Cell: a = 4.911 Å, b = 6.257 Å, c = 8.182 Å, β = 94.71 °
Li ×2 at 0.2776 0.7500 0.8904; neighbours 4 O at 1.92–2.02 Å
Li ×4 at 0.7416 0.9748 0.7165; neighbours 5 O at 1.99–2.37 Å
Cu ×2 at 0.3005 0.2500 0.6738; neighbours 6 O at 1.92–2.14 Å
Si ×2 at 0.2193 0.7500 0.5776; neighbours 4 O at 1.61–1.64 Å
C ×2 at 0.1989 0.2500 0.9635; neighbours 3 O at 1.27–1.29 Å
O ×2 at 0.8694 0.7500 0.8899; neighbours 1 C at 1.27 Å, 3 Li at 2.00–2.06 Å
O ×2 at 0.4481 0.2500 0.9277; neighbours 1 C at 1.28 Å, 1 Li at 1.92 Å, 1 Cu at 2.14 Å
O ×2 at 0.0159 0.2500 0.8412; neighbours 1 C at 1.29 Å, 1 Cu at 2.04 Å, 2 Li at 2.37 Å
O ×4 at 0.3250 0.9450 0.6980; neighbours 1 Si at 1.63 Å, 1 Cu at 1.92 Å, 2 Li at 2.02–2.05 Å
O ×2 at 0.8844 0.7500 0.5468; neighbours 1 Si at 1.64 Å, 1 Cu at 1.95 Å, 2 Li at 2.14 Å
O ×2 at 0.6614 0.2500 0.5993; neighbours 1 Si at 1.61 Å, 1 Cu at 1.92 Å, 2 Li at 1.99 Å
Volume 125.3 Å³ per formula unit, formation energy -601 kcal/mol

---

### Na3Li3Mn2C2P2O14
Space group P1 (No. 1), 26 atoms in the conventional cell
Cell: a = 5.061 Å, b = 6.571 Å, c = 8.664 Å, α = 91.03 °, β = 90.15 °, γ = 90.18 °
Na ×1 at 0.2594 0.7276 0.9108; neighbours 6 O at 2.25–2.65 Å
Na ×1 at 0.7494 0.0035 0.7530; neighbours 7 O at 2.28–2.73 Å
Na ×1 at 0.7372 0.2679 0.0899; neighbours 6 O at 2.26–2.65 Å
Li ×1 at 0.7989 0.5398 0.7086; neighbours 4 O at 1.99–2.07 Å
Li ×1 at 0.1979 0.5059 0.2526; neighbours 5 O at 2.10–2.45 Å
Li ×1 at 0.2017 0.0546 0.2887; neighbours 4 O at 2.00–2.20 Å
Mn ×1 at 0.2283 0.2567 0.6492; neighbours 6 O at 2.09–2.34 Å
Mn ×1 at 0.7708 0.7514 0.3488; neighbours 6 O at 2.09–2.32 Å
P ×1 at 0.3037 0.7521 0.5764; neighbours 4 O at 1.53 Å
P ×1 at 0.7069 0.2563 0.4196; neighbours 4 O at 1.53–1.55 Å
C ×1 at 0.2442 0.2469 0.9593; neighbours 3 O at 1.28 Å
C ×1 at 0.7531 0.7150 0.0443; neighbours 3 O at 1.28 Å
O ×1 at 0.7361 0.7137 0.8963; neighbours 1 C at 1.28 Å, 1 Li at 2.00 Å, 3 Na at 2.29–2.65 Å
O ×1 at 0.0207 0.2431 0.8898; neighbours 1 C at 1.28 Å, 2 Na at 2.26–2.38 Å, 1 Mn at 2.34 Å
O ×1 at 0.4553 0.2536 0.8772; neighbours 1 C at 1.29 Å, 1 Mn at 2.28 Å, 2 Na at 2.33–2.46 Å
O ×1 at 0.2318 0.9414 0.6733; neighbours 1 P at 1.53 Å, 1 Mn at 2.09 Å, 3 Na at 2.52–2.73 Å
O ×1 at 0.1838 0.5722 0.6635; neighbours 1 P at 1.54 Å, 1 Li at 2.00 Å, 1 Mn at 2.09 Å, 1 Na at 2.39 Å
O ×1 at 0.6076 0.7310 0.5723; neighbours 1 P at 1.55 Å, 1 Li at 1.99 Å, 1 Mn at 2.11 Å, 1 Na at 2.46 Å
O ×1 at 0.8047 0.2655 0.5874; neighbours 1 P at 1.53 Å, 1 Li at 2.07 Å, 1 Mn at 2.21 Å, 1 Na at 2.28 Å
O ×1 at 0.2026 0.7631 0.4093; neighbours 1 P at 1.54 Å, 2 Li at 2.15–2.20 Å, 1 Mn at 2.25 Å
O ×1 at 0.4015 0.2549 0.4219; neighbours 1 P at 1.55 Å, 2 Li at 2.00–2.45 Å, 1 Mn at 2.16 Å
O ×1 at 0.8140 0.4355 0.3280; neighbours 1 P at 1.53 Å, 1 Mn at 2.09 Å, 1 Li at 2.10 Å, 1 Na at 2.35 Å
O ×1 at 0.8092 0.0666 0.3317; neighbours 1 P at 1.54 Å, 1 Li at 2.02 Å, 1 Mn at 2.09 Å, 1 Na at 2.52 Å
O ×1 at 0.5437 0.7222 0.1279; neighbours 1 C at 1.29 Å, 1 Mn at 2.23 Å, 1 Na at 2.37 Å
O ×1 at 0.9795 0.7119 0.1119; neighbours 1 C at 1.29 Å, 1 Li at 2.15 Å, 1 Na at 2.25 Å, 1 Mn at 2.32 Å
O ×1 at 0.2584 0.2475 0.1081; neighbours 1 C at 1.29 Å, 2 Li at 2.05–2.11 Å, 2 Na at 2.43–2.65 Å
Volume 288.0 Å³ per formula unit, formation energy -1380 kcal/mol

---

### Rb2TlYBr6
Space group Fm-3m (No. 225), 40 atoms in the conventional cell
Cell: a = 11.711 Å
Rb ×8 at 0.7500 0.7500 0.7500; neighbours 12 Br at 4.14 Å
Y ×4 at 0.5000 0.5000 0.0000; neighbours 6 Br at 2.75 Å
Tl ×4 at 0.5000 0.0000 0.0000; neighbours 6 Br at 3.10 Å
Br ×24 at 0.2351 0.0000 0.0000; neighbours 1 Y at 2.75 Å, 1 Tl at 3.10 Å, 4 Rb at 4.14 Å
Volume 401.5 Å³ per formula unit, formation energy -415 kcal/mol

---

### MgMn2Ti2O6
Space group C2/m (No. 12), 22 atoms in the conventional cell
Cell: a = 15.420 Å, b = 3.017 Å, c = 5.462 Å, β = 108.37 °
Mg ×2 at 0.0000 0.5000 0.5000; neighbours 6 O at 2.07–2.12 Å
Ti ×4 at 0.1721 0.0000 0.5133; neighbours 6 O at 1.97–2.12 Å, 2 Ti at 2.88 Å
Mn ×4 at 0.3548 0.0000 0.0027; neighbours 6 O at 2.09–2.44 Å
O ×4 at 0.0998 0.5000 0.3193; neighbours 2 Ti at 1.97 Å, 1 Mg at 2.07 Å, 1 Mn at 2.09 Å
O ×4 at 0.2517 0.5000 0.7495; neighbours 3 Ti at 2.11 Å, 3 Mn at 2.31–2.44 Å
O ×4 at 0.4154 0.5000 0.2725; neighbours 1 Ti at 2.05 Å, 2 Mn at 2.11 Å, 2 Mg at 2.12 Å
Volume 120.6 Å³ per formula unit, formation energy -676 kcal/mol

---

### LiSr2V2Si4O14
Space group P1 (No. 1), 23 atoms in the conventional cell
Cell: a = 5.442 Å, b = 7.020 Å, c = 7.474 Å, α = 89.64 °, β = 78.48 °, γ = 89.35 °
Sr ×1 at 0.0942 0.2428 0.6264; neighbours 9 O at 2.54–2.90 Å
Sr ×1 at 0.9192 0.7517 0.3447; neighbours 9 O at 2.32–2.82 Å
Li ×1 at 0.4255 0.7480 0.5487; neighbours 3 O at 1.80–1.95 Å
V ×1 at 0.9389 0.2505 0.2097; neighbours 5 O at 1.60–2.04 Å
V ×1 at 0.0122 0.7398 0.7991; neighbours 5 O at 1.71–2.19 Å
Si ×1 at 0.4426 0.5215 0.2144; neighbours 4 O at 1.59–1.70 Å
Si ×1 at 0.5350 0.4759 0.7816; neighbours 4 O at 1.60–1.63 Å
Si ×1 at 0.5442 0.0201 0.7839; neighbours 4 O at 1.60–1.64 Å
Si ×1 at 0.4434 0.9810 0.2171; neighbours 4 O at 1.59–1.70 Å
O ×1 at 0.5531 0.2486 0.7383; neighbours 2 Si at 1.63 Å, 2 Sr at 2.79–2.90 Å
O ×1 at 0.4218 0.7505 0.2884; neighbours 2 Si at 1.70 Å, 1 Li at 1.95 Å, 2 Sr at 2.68–2.82 Å
O ×1 at 0.4935 0.5147 0.9968; neighbours 2 Si at 1.59 Å
O ×1 at 0.4986 0.9915 0.0006; neighbours 2 Si at 1.59 Å
O ×1 at 0.6773 0.4432 0.2933; neighbours 1 Si at 1.60 Å, 1 V at 1.96 Å, 1 Sr at 2.62 Å
O ×1 at 0.7998 0.5597 0.6798; neighbours 1 Si at 1.60 Å, 1 V at 2.05 Å, 2 Sr at 2.71–2.80 Å
O ×1 at 0.3144 0.9415 0.7026; neighbours 1 Si at 1.60 Å, 1 Li at 1.80 Å, 1 V at 2.19 Å, 1 Sr at 2.54 Å
O ×1 at 0.1685 0.0650 0.3064; neighbours 1 Si at 1.62 Å, 1 V at 2.02 Å, 2 Sr at 2.58–2.66 Å
O ×1 at 0.9963 0.7647 0.0286; neighbours 1 V at 1.71 Å, 1 Sr at 2.32 Å
O ×1 at 0.9999 0.2528 0.9906; neighbours 1 V at 1.60 Å, 1 Sr at 2.67 Å
O ×1 at 0.8150 0.9390 0.6849; neighbours 1 Si at 1.61 Å, 1 V at 2.04 Å, 2 Sr at 2.62–2.82 Å
O ×1 at 0.6756 0.0589 0.2967; neighbours 1 Si at 1.60 Å, 1 V at 1.99 Å, 1 Sr at 2.58 Å
O ×1 at 0.1695 0.4373 0.3018; neighbours 1 Si at 1.62 Å, 1 V at 2.04 Å, 2 Sr at 2.57–2.74 Å
O ×1 at 0.2988 0.5511 0.6988; neighbours 1 Si at 1.62 Å, 1 Li at 1.83 Å, 1 V at 2.06 Å, 1 Sr at 2.55 Å
Volume 279.7 Å³ per formula unit, formation energy -1578 kcal/mol

---

### Er12Re5C15
Space group P-62m (No. 189), 32 atoms in the conventional cell
Cell: a = 10.597 Å, c = 4.984 Å
Er ×6 at 0.5436 0.7295 0.5000; neighbours 6 C at 2.30–2.90 Å, 3 Re at 3.06–3.18 Å, 9 Er at 3.41–3.76 Å
Er ×3 at 0.0000 0.5741 0.0000; neighbours 8 C at 2.52–2.78 Å, 4 Re at 3.16–3.82 Å, 11 Er at 3.69–3.91 Å
Er ×3 at 0.0000 0.2049 0.0000; neighbours 4 C at 2.47–2.50 Å, 4 Re at 3.17 Å, 9 Er at 3.46–3.91 Å
Re ×3 at 0.0000 0.8477 0.5000; neighbours 3 C at 1.93–2.05 Å, 2 Re at 2.80 Å, 8 Er at 3.06–3.82 Å
Re ×2 at 0.3333 0.6667 0.0000; neighbours 3 C at 1.90 Å, 9 Er at 3.16–3.18 Å
C ×6 at 0.5347 0.7249 0.0000; neighbours 1 Re at 1.90 Å, 5 Er at 2.47–2.78 Å
C ×3 at 0.0000 0.6654 0.5000; neighbours 1 C at 1.35 Å, 1 Re at 1.93 Å, 4 Er at 2.49–2.67 Å
C ×3 at 0.0000 0.5380 0.5000; neighbours 1 C at 1.35 Å, 6 Er at 2.52–2.90 Å
C ×3 at 0.0000 0.2177 0.5000; neighbours 2 Re at 2.05 Å, 4 Er at 2.30–2.50 Å
Volume 484.7 Å³ per formula unit, formation energy -352 kcal/mol

---

### ThH2
Space group Fm-3m (No. 225), 12 atoms in the conventional cell
Cell: a = 5.436 Å
Th ×4 at 0.0000 0.0000 0.5000; neighbours 8 H at 2.35 Å
H ×8 at 0.2500 0.2500 0.2500; neighbours 4 Th at 2.35 Å
Volume 40.2 Å³ per formula unit, formation energy -38 kcal/mol

CaMg6V polymorphs (±5 kJ/mol)

1) Amm2, 188.5 Å³ per formula unit, energy above the lowest 45.6 kJ/mol
   Ca: 10 Mg at 3.18–3.33 Å, 2 V at 3.22 Å
   Mg: 8 Mg at 3.07–3.44 Å, 2 V at 3.11 Å, 2 Ca at 3.18–3.33 Å
   Mg: 10 Mg at 3.16–3.30 Å, 2 Ca at 3.26 Å
   Mg: 2 V at 3.12–3.39 Å, 8 Mg at 3.14–3.37 Å, 2 Ca at 3.23 Å
   Mg: 10 Mg at 3.21–3.29 Å, 2 V at 3.26 Å
   V: 10 Mg at 3.11–3.39 Å, 2 Ca at 3.22 Å
2) P4/mmm, 186.1 Å³ per formula unit, energy above the lowest 0.0 kJ/mol
   Ca: 12 Mg at 3.34–3.51 Å, 2 Ca at 3.78 Å
   Mg: 8 Mg at 3.13 Å, 2 V at 3.51 Å, 2 Ca at 3.51 Å
   Mg: 2 V at 2.91 Å, 6 Mg at 3.13 Å, 2 Ca at 3.34 Å
   V: 12 Mg at 2.91–3.51 Å, 2 V at 3.78 Å

CaV4P4O20 polymorphs (±4 kcal/mol)

a) P1, 338.1 Å³ per formula unit, relative energy 2.4 kcal/mol; a = 5.102 Å, b = 7.256 Å, c = 10.251 Å, α = 108.7 °, β = 90.7 °, γ = 108.6 °
   Ca: 8 O at 2.25–3.12 Å
   V: 6 O at 1.59–2.68 Å
   P: 4 O at 1.50–1.58 Å
   O: 0 to 1 P at 1.50–1.58 Å, 1 to 2 V at 1.59–2.68 Å, 0 to 1 Ca at 2.25–3.12 Å
b) P1, 354.4 Å³ per formula unit, relative energy 0.0 kcal/mol; a = 5.046 Å, b = 7.466 Å, c = 10.113 Å, α = 95.9 °, β = 95.9 °, γ = 109.1 °
   Ca: 7 O at 2.38–2.47 Å
   V: 5 to 6 O at 1.56–2.42 Å
   P: 4 O at 1.50–1.57 Å
   O: 0 to 1 P at 1.50–1.57 Å, 1 to 2 V at 1.56–2.42 Å, 0 to 1 Ca at 2.38–2.47 Å

CaMg6VO8 polymorphs (±10 kJ/mol)

A) P4/mmm, 159.0 Å³ per formula unit, relative energy 0.0 kJ/mol; a = 4.312 Å, c = 8.551 Å
   Ca: 6 O at 2.16–2.27 Å
   Mg: 6 O at 2.01–2.20 Å
   V: 6 O at 2.16–2.18 Å
   O: 2 to 6 Mg at 2.01–2.20 Å, 0 to 2 Ca at 2.16–2.27 Å, 0 to 2 V at 2.16–2.18 Å

B) P4/mmm, 159.7 Å³ per formula unit, relative energy 25.5 kJ/mol; a = 4.310 Å, c = 8.599 Å
   Ca: 6 O at 2.15–2.23 Å
   Mg: 6 O at 2.11–2.19 Å
   V: 6 O at 2.07–2.15 Å
   O: 0 to 2 V at 2.07–2.15 Å, 4 to 6 Mg at 2.11–2.19 Å, 0 to 2 Ca at 2.15–2.23 Å

CaV2O6 polymorphs (±1.4 kcal/mol)

1) Pc, 120.2 Å³ per formula unit, energy above the lowest 15.3 kcal/mol
   Ca: 8 O at 2.34–2.68 Å
   V: 4 to 5 O at 1.61–2.25 Å
   O: 1 to 2 V at 1.61–2.25 Å, 1 to 2 Ca at 2.34–2.68 Å
2) C2/m, 124.3 Å³ per formula unit, energy above the lowest 0.0 kcal/mol
   Ca: 6 O at 2.33 Å
   V: 5 O at 1.63–1.97 Å
   O: 1 to 3 V at 1.63–1.97 Å, 0 to 2 Ca at 2.33 Å

Isostructural JCd3, J = Pr, Nd, Pm and Yb, Fm-3m (No. 225) (±0.05 eV/atom)

compound: PrCd3, NdCd3, PmCd3, YbCd3
a (Å): 7.199, 7.173, 7.145, 7.123
J–Cd distance (Å): 3.12, 3.11, 3.09, 3.08
formation energy from the elements (eV/atom): -0.343, -0.337, -0.333, -0.254

Relaxed crystal structures (±0.05 eV per atom)

### TlCdF3
Space group Cm (No. 8), 10 atoms in the conventional cell
Cell: a = 6.206 Å, b = 6.203 Å, c = 4.392 Å, β = 90.10 °
Tl ×2 at 0.4734 0.5000 0.0412; neighbours 3 F at 2.80–2.84 Å
Cd ×2 at 0.9945 0.5000 0.5115; neighbours 6 F at 2.18–2.22 Å
F ×4 at 0.2560 0.2585 0.4825; neighbours 2 Cd at 2.19–2.21 Å, 1 Tl at 2.80 Å
F ×2 at 0.0157 0.5000 0.0068; neighbours 2 Cd at 2.18–2.22 Å, 1 Tl at 2.84 Å
Volume 84.5 Å³ per formula unit, formation energy -10.76 eV per formula unit

### TlCdZrF7
Space group Cmcm (No. 63), 40 atoms in the conventional cell
Cell: a = 6.790 Å, b = 11.039 Å, c = 8.454 Å
Zr ×4 at 0.0000 0.3073 0.2500; neighbours 7 F at 2.01–2.10 Å
Tl ×4 at 0.0000 0.0000 0.0000; neighbours 8 F at 2.95–2.97 Å
Cd ×4 at 0.0000 0.6916 0.2500; neighbours 7 F at 2.22–2.31 Å
F ×8 at 0.0000 0.7026 0.9874; neighbours 1 Zr at 2.01 Å, 1 Cd at 2.22 Å
F ×8 at 0.2042 0.8586 0.2500; neighbours 1 Zr at 2.09 Å, 1 Cd at 2.31 Å, 2 Tl at 2.97 Å
F ×8 at 0.1772 0.8486 0.7500; neighbours 1 Zr at 2.10 Å, 1 Cd at 2.24 Å, 2 Tl at 2.95 Å
F ×4 at 0.0000 0.4907 0.2500; neighbours 1 Zr at 2.02 Å, 1 Cd at 2.22 Å
Volume 158.4 Å³ per formula unit, formation energy -31.07 eV per formula unit

### FeCd3
Space group Fm-3m (No. 225), 16 atoms in the conventional cell
Cell: a = 6.616 Å
Cd ×8 at 0.7500 0.7500 0.7500; neighbours 4 Fe at 2.87 Å, 10 Cd at 2.87–3.31 Å
Cd ×4 at 0.0000 0.0000 0.0000; neighbours 8 Cd at 2.87 Å, 6 Fe at 3.31 Å
Fe ×4 at 0.0000 0.5000 0.0000; neighbours 14 Cd at 2.87–3.31 Å
Volume 72.4 Å³ per formula unit, formation energy 1.06 eV per formula unit
Same arrangement of atoms: CaEu3, Ti3Al, V3Cu, Na3Tc